## Crystal structure (calculated, machine-learned potential, ±0.05 eV/atom)

DyCuSn
Space group P6_3mc (No. 186), 6 atoms in the conventional cell
Cell: a = 4.482 Å, c = 7.217 Å
Dy ×2 at 0.0000 0.0000 0.9997; neighbours 6 Cu at 2.91–3.44 Å, 6 Sn at 3.07–3.25 Å, 8 Dy at 3.61–4.48 Å
Cu ×2 at 0.3333 0.6667 0.3146; neighbours 4 Sn at 2.66–2.99 Å, 6 Dy at 2.91–3.44 Å
Sn ×2 at 0.6667 0.3333 0.2282; neighbours 4 Cu at 2.66–2.99 Å, 6 Dy at 3.07–3.25 Å
Volume 62.8 Å³ per formula unit, formation energy -0.732 eV/atom
Same arrangement of atoms: YCuSn, DyAuGe, TbCuSn, HoCuPb

## Crystal structure (±0.03 eV/atom)

FeSi2O6
Space group Pbca (No. 61), 72 atoms in the conventional cell
Cell: a = 4.896 Å, b = 18.458 Å, c = 10.824 Å
Fe ×8 at 0.9486 0.6269 0.0408
Si ×8 at 0.1274 0.7264 0.6703
Si ×8 at 0.2926 0.0198 0.8268
O ×8 at 0.2750 0.1790 0.5531
O ×8 at 0.8694 0.4348 0.0518
O ×8 at 0.3051 0.5674 0.3497
O ×8 at 0.4839 0.4601 0.2105
O ×8 at 0.3597 0.3118 0.6334
O ×8 at 0.6833 0.2088 0.7106
Volume 122.3 Å³ per formula unit, formation energy -2.337 eV/atom